Reaction energies between solids at 0 K (calculated, from a machine-learned potential)

BaTe + CdSe = BaSe + CdTe
Formation energies (eV): BaTe −4.20; CdSe −1.51; BaSe −4.79; CdTe −1.06.
ΔE = 1×(−4.79) + 1×(−1.06) − 1×(−4.20) − 1×(−1.51) = −0.14 ± 0.12 eV

2 CaO + HfS2 = 2 CaS + HfO2
Formation energies (eV): CaO −6.584; HfS2 −5.339; CaS −4.925; HfO2 −11.631.
ΔE = 2×(−4.925) + 1×(−11.631) − 2×(−6.584) − 1×(−5.339) ≈ −2.97 ± 0.16 eV

2 CaS + HfI4 = 2 CaI2 + HfS2
Formation energies (eV): CaS −4.93; HfI4 −5.14; CaI2 −5.57; HfS2 −5.34.
ΔE = 2×(−5.57) + 1×(−5.34) − 2×(−4.93) − 1×(−5.14) = −1.48 ± 0.2 eV

K2S + CdCl2 = 2 KCl + CdS
Formation energies (eV): K2S −3.76; CdCl2 −4.09; KCl −4.53; CdS −1.60.
ΔE = 2×(−4.53) + 1×(−1.60) − 1×(−3.76) − 1×(−4.09) = −2.81 ± 0.14 eV

2 KCl + Cs2O = K2O + 2 CsCl
Formation energies (eV): KCl −4.528; Cs2O −3.516; K2O −3.628; CsCl −4.601.
ΔE = 1×(−3.628) + 2×(−4.601) − 2×(−4.528) − 1×(−3.516) ≈ −0.26 ± 0.12 eV

3 SrS + 2 GaF3 = 3 SrF2 + Ga2S3
Formation energies (eV): SrS −4.9708; GaF3 −11.7646; SrF2 −12.7675; Ga2S3 −4.3367.
ΔE = 3×(−12.7675) + 1×(−4.3367) − 3×(−4.9708) − 2×(−11.7646) ≈ −4.20 ± 0.3 eV

3 SrSe + Al2Te3 = 3 SrTe + Al2Se3
Formation energies (eV): SrSe −4.762; Al2Te3 −2.827; SrTe −4.043; Al2Se3 −5.270.
ΔE = 3×(−4.043) + 1×(−5.270) − 3×(−4.762) − 1×(−2.827) ≈ −0.29 ± 0.3 eV

3 CsCl + GaBr3 = 3 CsBr + GaCl3
Formation energies (eV): CsCl −4.601; GaBr3 −3.870; CsBr −4.146; GaCl3 −5.411.
ΔE = 3×(−4.146) + 1×(−5.411) − 3×(−4.601) − 1×(−3.870) ≈ −0.18 ± 0.07 eV

3 CdCl2 + 2 GaF3 = 3 CdF2 + 2 GaCl3
Formation energies (eV): CdCl2 −4.0870; GaF3 −11.7646; CdF2 −7.3113; GaCl3 −5.4108.
ΔE = 3×(−7.3113) + 2×(−5.4108) − 3×(−4.0870) − 2×(−11.7646) ≈ 3.03 ± 0.12 eV

3 Rb2Te + 2 NdBr3 = 6 RbBr + Nd2Te3
Formation energies (eV): Rb2Te −3.5190; NdBr3 −8.7234; RbBr −4.0273; Nd2Te3 −8.6154.
ΔE = 6×(−4.0273) + 1×(−8.6154) − 3×(−3.5190) − 2×(−8.7234) ≈ −4.78 ± 0.5 eV


3 Li2Te + 2 ScF3 → 6 LiF + Sc2Te3   -0.63 ± 0.5 eV
K2S + SrF2 → 2 KF + SrS   -0.22 ± 0.14 eV
Rb2Se + 2 CsBr → 2 RbBr + Cs2Se   0.11 ± 0.2 eV
LaBr3 + NdCl3 → LaCl3 + NdBr3   0.06 ± 0.06 eV
Mg3N2 + 2 LuI3 → 3 MgI2 + 2 LuN   -3.35 ± 0.4 eV
3 Rb2O + 2 LuCl3 → 6 RbCl + Lu2O3   -17.16 ± 0.3 eV


3 NaI + GaBr3 -> 3 NaBr + GaI3   -11 ± 1.7 kcal/mol
3 NaCl + ScI3 -> 3 NaI + ScCl3   -19 ± 1.7 kcal/mol
3 SrO + 2 LuCl3 -> 3 SrCl2 + Lu2O3   -178 ± 5 kcal/mol
2 Na3N + La2O3 -> 3 Na2O + 2 LaN   -36 ± 10 kcal/mol
2 Y2S3 + 3 HfI4 -> 4 YI3 + 3 HfS2   -55 ± 13 kcal/mol
3 CaI2 + 2 GaF3 -> 3 CaF2 + 2 GaI3   -63 ± 3 kcal/mol


6 AgF + Al2O3 -> 3 Ag2O + 2 AlF3
Formation energies (eV): AgF -2.1154; Al2O3 -17.4626; Ag2O -0.3605; AlF3 -15.7026.
ΔE = 3×(-0.3605) + 2×(-15.7026) − 6×(-2.1154) − 1×(-17.4626) ≈ -2.33 ± 0.3 eV

3 K2O + 2 GdBr3 -> 6 KBr + Gd2O3
Formation energies (eV): K2O -3.63; GdBr3 -8.40; KBr -4.01; Gd2O3 -19.06.
ΔE = 6×(-4.01) + 1×(-19.06) − 3×(-3.63) − 2×(-8.40) = -15.43 ± 0.3 eV


K3N + LuBr3 ⟶ 3 KBr + LuN
Formation energies (eV): K3N 1.928; LuBr3 -7.962; KBr -4.010; LuN -4.007.
ΔE = 3×(-4.010) + 1×(-4.007) − 1×(1.928) − 1×(-7.962) ≈ -10.00 ± 0.3 eV

3 BeF2 + Sc2Te3 ⟶ 3 BeTe + 2 ScF3
Formation energies (eV): BeF2 -10.73; Sc2Te3 -7.16; BeTe -1.12; ScF3 -17.13.
ΔE = 3×(-1.12) + 2×(-17.13) − 3×(-10.73) − 1×(-7.16) = 1.73 ± 0.4 eV

4 NdI3 + 3 ZrF4 ⟶ 4 NdF3 + 3 ZrI4
Formation energies (eV): NdI3 -6.155; ZrF4 -19.887; NdF3 -17.610; ZrI4 -5.165.
ΔE = 4×(-17.610) + 3×(-5.165) − 4×(-6.155) − 3×(-19.887) ≈ -1.65 ± 0.2 eV


K2S + BaSe → K2Se + BaS   -5 ± 3 kcal/mol
2 Y2O3 + 3 ZrBr4 → 4 YBr3 + 3 ZrO2   -167 ± 10 kcal/mol
2 Cs2Te + HfS2 → 2 Cs2S + HfTe2   51 ± 6 kcal/mol
3 BaI2 + 2 YBr3 → 3 BaBr2 + 2 YI3   -2 ± 3 kcal/mol